Polymorphs of KMg3AlSi3O11F (computed, ±3 kcal/mol)

a) Cc, 242.7 Å³ per formula unit, relative energy 0.0 kcal/mol; a = 9.209 Å, b = 5.284 Å, c = 20.183 Å, β = 98.7 °
   K: 12 O at 2.70–3.35 Å
   Mg: 5 O at 2.00–2.12 Å, 1 F at 1.97–2.02 Å
   Al: 4 O at 1.73–1.75 Å
   Si: 4 O at 1.60–1.66 Å
   O: 0 to 2 Si at 1.60–1.66 Å, 0 to 2 K at 2.70–3.35 Å, 0 to 1 Al at 1.73–1.75 Å, 0 to 3 Mg at 2.00–2.12 Å
   F: 3 Mg at 1.97–2.02 Å
b) P1, 242.4 Å³ per formula unit, relative energy 0.0 kcal/mol; a = 5.284 Å, b = 5.307 Å, c = 10.124 Å, α = 79.8 °, β = 84.4 °, γ = 60.2 °
   K: 12 O at 2.70–3.35 Å
   Mg: 1 F at 1.97–2.02 Å, 5 O at 2.00–2.12 Å
   Al: 4 O at 1.73–1.75 Å
   Si: 4 O at 1.60–1.66 Å
   O: 0 to 1 Al at 1.73–1.75 Å, 0 to 3 Mg at 2.00–2.12 Å, 0 to 2 Si at 1.60–1.66 Å, 0 to 2 K at 2.70–3.35 Å
   F: 3 Mg at 1.97–2.02 Å


Polymorphs of KMg3Si4O12 (±13 kJ/mol)

1) C2/m, 234.8 Å³ per formula unit, energy above the lowest 0.0 kJ/mol; a = 5.187 Å, b = 9.149 Å, c = 10.018 Å, β = 99.0 °
   K: 12 O at 3.04–3.10 Å
   Mg: 6 O at 1.96–2.12 Å
   Si: 4 O at 1.59–1.64 Å
   O: 0 to 2 Si at 1.59–1.64 Å, 0 to 2 K at 3.04–3.10 Å, 0 to 3 Mg at 1.96–2.12 Å

2) C2/c, 234.7 Å³ per formula unit, energy above the lowest 1.6 kJ/mol; a = 5.259 Å, b = 9.025 Å, c = 19.861 Å, β = 95.0 °
   K: 12 O at 3.03–3.11 Å
   Mg: 6 O at 1.96–2.13 Å
   Si: 4 O at 1.58–1.64 Å
   O: 0 to 2 Si at 1.58–1.64 Å, 0 to 3 Mg at 1.96–2.13 Å, 0 to 2 K at 3.03–3.11 Å

3) P3_112, 234.8 Å³ per formula unit, energy above the lowest 2.1 kJ/mol; a = 5.235 Å, c = 29.678 Å
   K: 12 O at 3.05–3.10 Å
   Mg: 6 O at 1.96–2.13 Å
   Si: 4 O at 1.59–1.64 Å
   O: 0 to 2 Si at 1.59–1.64 Å, 0 to 2 K at 3.05–3.10 Å, 0 to 3 Mg at 1.96–2.13 Å


Polymorphs of KMg6B (±5 kJ/mol)

1) Pm, 192.8 Å³ per formula unit, energy above the lowest 0.0 kJ/mol; a = 6.872 Å, b = 3.122 Å, c = 9.195 Å, β = 102.3 °
   K (0.061, 0.000, 0.427): 2 K at 3.12 Å, 11 Mg at 3.54–4.13 Å
   Mg (0.175, 0.000, 0.035): 1 B at 2.39 Å, 10 Mg at 3.08–3.14 Å, 1 K at 3.85 Å
   Mg (0.581, 0.000, 0.570): 8 Mg at 3.09–3.30 Å, 2 K at 3.54–3.80 Å
   Mg (0.503, 0.500, 0.256): 2 B at 2.45 Å, 7 Mg at 2.98–3.23 Å, 4 K at 4.02–4.13 Å
   Mg (0.797, 0.500, 0.060): 2 B at 2.41 Å, 7 Mg at 2.92–3.12 Å, 2 K at 3.81 Å
   Mg (0.422, 0.500, 0.839): 2 B at 2.51 Å, 8 Mg at 2.92–3.30 Å
   Mg (0.933, 0.500, 0.758): 8 Mg at 3.09–3.28 Å, 2 K at 3.69 Å
   B (0.528, 0.000, 0.055): 7 Mg at 2.39–2.51 Å
2) Amm2, 197.0 Å³ per formula unit, energy above the lowest 33.9 kJ/mol; a = 3.137 Å, b = 6.409 Å, c = 19.596 Å
   K (0.500, 0.500, 0.282): 2 K at 3.14 Å, 12 Mg at 3.44–4.13 Å
   Mg (0.500, 0.260, 0.098): 2 B at 2.39 Å, 8 Mg at 3.08–3.33 Å, 1 K at 3.92 Å
   Mg (0.500, 0.000, 0.346): 8 Mg at 3.11–3.14 Å, 2 K at 3.44 Å
   Mg (0.000, 0.751, 0.459): 1 B at 2.41 Å, 8 Mg at 3.14–3.22 Å, 2 K at 4.13 Å
   Mg (0.000, 0.000, 0.209): 8 Mg at 3.11–3.15 Å, 4 K at 3.85 Å
   B (0.000, 0.500, 0.051): 6 Mg at 2.39–2.41 Å


Polymorphs of KMg6BO7 (±7 meV/atom)

a) Cm, 191.5 Å³ per formula unit, relative energy 3 meV/atom; a = 5.876 Å, b = 5.980 Å, c = 10.900 Å, β = 91.4 °
   K: 5 O at 2.51–3.22 Å
   Mg: 3 to 6 O at 1.97–2.25 Å
   B: 3 O at 1.31–1.59 Å
   O: 1 to 6 Mg at 1.97–2.25 Å, 0 to 2 K at 2.51–3.22 Å, 0 to 1 B at 1.31–1.59 Å
b) Cm, 186.8 Å³ per formula unit, relative energy 54 meV/atom; a = 7.239 Å, b = 7.431 Å, c = 6.947 Å, β = 90.3 °
   K: 6 O at 2.40–2.68 Å
   Mg: 3 to 4 O at 1.95–2.03 Å
   B: 4 O at 1.43–1.58 Å
   O: 0 to 1 B at 1.43–1.58 Å, 2 to 4 Mg at 1.95–2.03 Å, 0 to 2 K at 2.40–2.68 Å
c) Cm, 186.0 Å³ per formula unit, relative energy 65 meV/atom; a = 7.302 Å, b = 7.531 Å, c = 6.764 Å, β = 90.7 °
   K: 5 O at 2.49–2.71 Å
   Mg: 3 to 4 O at 1.93–2.04 Å
   B: 3 O at 1.43–1.59 Å
   O: 0 to 1 B at 1.43–1.59 Å, 2 to 4 Mg at 1.93–2.04 Å, 0 to 2 K at 2.49–2.71 Å
d) P1, 198.9 Å³ per formula unit, relative energy 0 meV/atom; a = 4.192 Å, b = 4.192 Å, c = 11.323 Å, α = 90.3 °, β = 90.6 °, γ = 91.0 °
   K: 5 O at 2.49–3.52 Å
   Mg: 3 to 6 O at 1.92–2.27 Å
   B: 3 O at 1.32–1.57 Å
   O: 1 to 6 Mg at 1.92–2.27 Å, 0 to 2 K at 2.49–3.52 Å, 0 to 1 B at 1.32–1.57 Å


Polymorphs of KMg6BO8 (±2 kcal/mol)

1) Cm, 185.8 Å³ per formula unit, energy above the lowest 0.0 kcal/mol
   K: 6 O at 2.46–3.51 Å
   Mg: 5 to 6 O at 1.95–2.25 Å
   B: 3 O at 1.32–1.56 Å
   O: 1 to 6 Mg at 1.95–2.25 Å, 0 to 2 K at 2.46–3.51 Å, 0 to 1 B at 1.32–1.56 Å

2) Amm2, 185.8 Å³ per formula unit, energy above the lowest 19.1 kcal/mol
   K: 6 O at 2.40–2.66 Å
   Mg: 4 O at 1.93–2.03 Å
   B: 4 O at 1.44–1.58 Å
   O: 0 to 1 B at 1.44–1.58 Å, 2 to 4 Mg at 1.93–2.03 Å, 0 to 2 K at 2.40–2.66 Å


Polymorphs of KMg6Bi (±5 kJ/mol)

a) Pmm2, 225.4 Å³ per formula unit, energy above the lowest 3.8 kJ/mol
   K: 2 Bi at 3.37 Å, 10 Mg at 3.52–4.27 Å
   Mg: 8 Mg at 3.03–3.26 Å, 1 Bi at 3.09 Å, 2 K at 3.53–4.27 Å
   Mg: 5 Mg at 3.07–3.20 Å, 2 Bi at 3.09 Å, 2 K at 3.59 Å
   Mg: 6 Mg at 3.19–3.26 Å
   Mg: 8 Mg at 3.07–3.19 Å, 2 K at 3.52 Å
   Bi: 6 Mg at 3.09 Å, 2 K at 3.37 Å

b) P1, 224.6 Å³ per formula unit, energy above the lowest 0.0 kJ/mol
   K: 12 Mg at 3.54–4.13 Å, 2 Bi at 3.54 Å, 2 K at 4.93 Å
   Mg: 6 Mg at 3.05–3.45 Å, 2 Bi at 3.06 Å, 2 K at 3.77–3.91 Å
   Mg: 6 Mg at 3.03–3.30 Å, 2 Bi at 3.37–3.40 Å, 2 K at 3.62–3.64 Å
   Mg: 8 Mg at 3.03–3.45 Å, 2 K at 3.54–3.67 Å
   Mg: 9 Mg at 3.15–3.41 Å, 1 Bi at 3.19 Å, 2 K at 4.13 Å
   Mg: 1 Bi at 2.98 Å, 7 Mg at 3.03–3.41 Å, 2 K at 3.59 Å
   Mg: 1 Bi at 3.01 Å, 6 Mg at 3.06–3.41 Å, 2 K at 3.75 Å
   Bi: 7 Mg at 2.98–3.40 Å, 2 K at 3.54 Å